Crystal structure (calculated, ±1.2 kcal/mol per atom)

### CsMgH12Cl3O6
Space group C2/c (No. 15), 92 atoms in the conventional cell
Cell: a = 9.407 Å, b = 9.603 Å, c = 13.441 Å, β = 90.32 °
Cs ×4; neighbours 6 Cl at 3.35–3.39 Å
Mg ×4; neighbours 6 O at 2.05–2.07 Å
H ×8; neighbours 1 O at 0.97 Å
H ×8; neighbours 1 O at 0.97 Å
H ×8; neighbours 1 O at 0.97 Å
H ×8; neighbours 1 O at 0.97 Å
H ×8; neighbours 1 O at 0.97 Å
H ×8; neighbours 1 O at 0.97 Å
Cl ×8; neighbours 2 Cs at 3.35–3.39 Å
Cl ×4; neighbours 2 Cs at 3.36 Å
O ×8; neighbours 2 H at 0.97 Å, 1 Mg at 2.05 Å
O ×8; neighbours 2 H at 0.97 Å, 1 Mg at 2.06 Å
O ×8; neighbours 2 H at 0.97 Å, 1 Mg at 2.07 Å
Volume 303.5 Å³ per formula unit, formation energy -748 kcal/mol

Crystal structures

CsMnH4Cl3O2
Space group Pcca (No. 54), 44 atoms in the conventional cell
Cell: a = 8.995 Å, b = 7.186 Å, c = 11.371 Å
Cs ×4 at 0.2500 0.5000 0.8528; neighbours 8 Cl at 3.47–3.62 Å, 4 O at 3.66–3.75 Å
Mn ×4 at 0.0000 0.0318 0.7500; neighbours 2 O at 2.18 Å, 4 Cl at 2.53 Å
H ×8 at 0.0224 0.8045 0.5533; neighbours 1 O at 0.97 Å
H ×8 at 0.1766 0.7990 0.6151; neighbours 1 O at 0.97 Å
Cl ×4 at 0.2500 0.0000 0.8509; neighbours 2 Mn at 2.53 Å, 2 Cs at 3.59 Å
Cl ×8 at 0.0895 0.2800 0.6091; neighbours 1 Mn at 2.53 Å, 3 Cs at 3.47–3.62 Å
O ×8 at 0.0705 0.8120 0.6299; neighbours 2 H at 0.97 Å, 1 Mn at 2.18 Å, 2 Cs at 3.66–3.75 Å
Volume 183.7 Å³ per formula unit, formation energy −390 kcal/mol

---

CsRuH18N6Cl4O8
Space group R-3 (No. 148), 114 atoms in the conventional cell
Cell: a = 7.289 Å, c = 27.020 Å
Cs ×3 at 0.3333 0.6667 0.1667; neighbours 6 O at 3.08 Å, 8 Cl at 3.52–4.25 Å
H ×18 at 0.6710 0.7107 0.0511; neighbours 1 N at 1.02 Å
H ×18 at 0.4024 0.1856 0.2554; neighbours 1 N at 1.02 Å
H ×18 at 0.7921 0.5961 0.0270; neighbours 1 N at 1.02 Å
Ru ×3 at 0.6667 0.3333 0.3333; neighbours 6 N at 2.10 Å
N ×18 at 0.7535 0.1518 0.2890; neighbours 3 H at 1.02 Å, 1 Ru at 2.10 Å
Cl ×6 at 0.0000 0.0000 0.1881; neighbours 4 O at 1.44 Å, 3 Cs at 4.25 Å
Cl ×6 at 0.3333 0.6667 0.0366; neighbours 1 Cs at 3.52 Å
O ×18 at 0.1433 0.9329 0.2060; neighbours 1 Cl at 1.44 Å, 1 Cs at 3.08 Å
O ×6 at 0.0000 0.0000 0.1347; neighbours 1 Cl at 1.44 Å
Volume 414.5 Å³ per formula unit, formation energy −430 kcal/mol

---

Cs5H4Te3NCl18
Space group P3m1 (No. 156), 31 atoms in the conventional cell
Cell: a = 7.255 Å, c = 17.764 Å
Cs ×1 at 0.0000 0.0000 0.9177; neighbours 12 Cl at 3.63 Å
Cs ×1 at 0.6667 0.3333 0.5824; neighbours 12 Cl at 3.63–3.64 Å
Cs ×1 at 0.3333 0.6667 0.2498; neighbours 12 Cl at 3.60–3.63 Å
Cs ×1 at 0.3333 0.6667 0.7515; neighbours 12 Cl at 3.63–3.66 Å
Cs ×1 at 0.0000 0.0000 0.4155; neighbours 12 Cl at 3.63–3.66 Å
Te ×1 at 0.3333 0.6667 0.0026; neighbours 6 Cl at 2.53 Å
Te ×1 at 0.0000 0.0000 0.6667; neighbours 6 Cl at 2.53 Å
Te ×1 at 0.6667 0.3333 0.3305; neighbours 6 Cl at 2.53 Å
H ×3 at 0.7435 0.4869 0.1028; neighbours 1 N at 1.02 Å
H ×1 at 0.6667 0.3333 0.0258; neighbours 1 N at 1.02 Å
N ×1 at 0.6667 0.3333 0.0835; neighbours 4 H at 1.02 Å
Cl ×3 at 0.4987 0.5013 0.9208; neighbours 1 Te at 2.54 Å, 3 Cs at 3.63–3.66 Å
Cl ×3 at 0.8356 0.6711 0.7491; neighbours 1 Te at 2.53 Å, 4 Cs at 3.63–3.64 Å
Cl ×3 at 0.5025 0.0050 0.4133; neighbours 1 Te at 2.53 Å, 4 Cs at 3.60–3.64 Å
Cl ×3 at 0.1644 0.8356 0.5844; neighbours 1 Te at 2.53 Å, 4 Cs at 3.63–3.65 Å
Cl ×3 at 0.1685 0.3370 0.0841; neighbours 1 Te at 2.53 Å, 2 Cs at 3.60–3.64 Å
Cl ×3 at 0.8305 0.1695 0.2480; neighbours 1 Te at 2.53 Å, 3 Cs at 3.63–3.66 Å
Volume 809.7 Å³ per formula unit, formation energy −914 kcal/mol

---

Cs3VH8Cl6O4
Space group Immm (No. 71), 44 atoms in the conventional cell
Cell: a = 5.983 Å, b = 8.281 Å, c = 17.482 Å
Cs ×2 at 0.5000 0.5000 0.0000; neighbours 8 Cl at 3.42–3.48 Å
Cs ×4 at 0.5000 0.0000 0.3140; neighbours 8 Cl at 3.46–3.71 Å
V ×2 at 0.0000 0.0000 0.0000; neighbours 4 O at 1.98 Å, 2 Cl at 2.36 Å
H ×16 at 0.6991 0.9038 0.1043; neighbours 1 O at 0.98 Å
Cl ×8 at 0.0000 0.2378 0.3402; neighbours 4 Cs at 3.42–3.61 Å
Cl ×4 at 0.5000 0.2150 0.5000; neighbours 1 V at 2.36 Å, 4 Cs at 3.48–3.71 Å
O ×8 at 0.7680 0.0000 0.0811; neighbours 2 H at 0.98 Å, 1 V at 1.98 Å
Volume 433.1 Å³ per formula unit, formation energy −794 kcal/mol

---

Cs2HgCl4
Space group Pnma (No. 62), 28 atoms in the conventional cell
Cell: a = 9.791 Å, b = 7.398 Å, c = 13.231 Å
Cs ×4 at 0.1162 0.7500 0.9206; neighbours 8 Cl at 3.43–3.76 Å
Cs ×4 at 0.4806 0.7500 0.1739; neighbours 9 Cl at 3.42–3.89 Å
Hg ×4 at 0.7135 0.7500 0.9229; neighbours 4 Cl at 2.43–2.51 Å
Cl ×4 at 0.4658 0.7500 0.9077; neighbours 1 Hg at 2.43 Å, 4 Cs at 3.43–3.89 Å
Cl ×4 at 0.8196 0.7500 0.0953; neighbours 1 Hg at 2.51 Å, 5 Cs at 3.44–3.76 Å
Cl ×8 at 0.8284 0.0150 0.8464; neighbours 1 Hg at 2.48 Å, 4 Cs at 3.42–3.58 Å
Volume 239.6 Å³ per formula unit, formation energy −274 kcal/mol

---

CsHgCl3
Space group Pm-3m (No. 221), 5 atoms in the conventional cell
Cell: a = 5.245 Å
Cs ×1 at 0.0000 0.0000 0.0000; neighbours 12 Cl at 3.71 Å
Hg ×1 at 0.5000 0.5000 0.5000; neighbours 6 Cl at 2.62 Å
Cl ×3 at 0.0000 0.5000 0.5000; neighbours 2 Hg at 2.62 Å, 4 Cs at 3.71 Å
Volume 144.3 Å³ per formula unit, formation energy −165 kcal/mol